# Crystal structure (calculated, ±0.03 eV per atom)

LiCoPO4
Space group Pc (No. 7), 28 atoms in the conventional cell
Cell: a = 8.529 Å, b = 5.011 Å, c = 8.340 Å, β = 107.74 °
Li ×2; neighbours 4 O at 1.92–1.98 Å
Li ×2; neighbours 4 O at 1.90–1.97 Å
Co ×2; neighbours 4 O at 1.95–1.99 Å
Co ×2; neighbours 4 O at 1.95–1.98 Å
P ×2; neighbours 4 O at 1.53 Å
P ×2; neighbours 4 O at 1.54 Å
O ×2; neighbours 1 P at 1.53 Å, 1 Li at 1.94 Å, 1 Co at 1.95 Å
O ×2; neighbours 1 P at 1.54 Å, 1 Li at 1.95 Å, 1 Co at 1.96 Å
O ×2; neighbours 1 P at 1.53 Å, 1 Li at 1.96 Å, 1 Co at 1.97 Å
O ×2; neighbours 1 P at 1.54 Å, 1 Li at 1.90 Å, 1 Co at 1.98 Å
O ×2; neighbours 1 P at 1.54 Å, 1 Li at 1.92 Å, 1 Co at 1.99 Å
O ×2; neighbours 1 P at 1.54 Å, 1 Co at 1.95 Å, 1 Li at 1.96 Å
O ×2; neighbours 1 P at 1.54 Å, 1 Li at 1.97 Å, 1 Co at 1.97 Å
O ×2; neighbours 1 P at 1.53 Å, 1 Co at 1.95 Å, 1 Li at 1.98 Å
Volume 84.9 Å³ per formula unit, formation energy -16.15 eV per formula unit